Mixtures of solids and their lowest-energy products at 0 K (computed, from a machine-learned potential)

NiO + Hg: no products of lower energy found
Lu2Se3 + Th → 2 LuSe + ThSe   −11 ± 20 kJ/mol
Li2Te + BeTe: no products of lower energy found
TmN + SmN: no products of lower energy found
6 PuS2 + 2 Al → Al2S3 + 3 Pu2S3   −654 ± 170 kJ/mol
Sm2O3 + As2O5 → 2 SmAsO4   −400 ± 19 kJ/mol
PdCl2 + BeCl2: no products of lower energy found
Np2S5 + 6 Rb → 2 NpS + 3 Rb2S   −735 ± 110 kJ/mol